# Relaxed crystal structures (computed, ±0.05 eV/atom)

### MgMn8O13F3
Space group P1 (No. 1), 25 atoms in the conventional cell
Cell: a = 5.738 Å, b = 6.468 Å, c = 6.868 Å, α = 93.63 °, β = 95.59 °, γ = 90.05 °
Mg ×1; neighbours 4 O at 1.95–2.06 Å, 2 F at 1.99 Å
Mn ×1; neighbours 5 O at 1.80–1.92 Å, 1 F at 2.03 Å, 1 Mn at 2.73 Å
Mn ×1; neighbours 4 O at 1.87–2.11 Å, 2 F at 2.03–2.18 Å
Mn ×1; neighbours 4 O at 1.88–1.93 Å, 2 F at 2.16–2.44 Å
Mn ×1; neighbours 5 O at 1.80–2.53 Å, 1 F at 2.09 Å
Mn ×1; neighbours 5 O at 1.86–2.45 Å, 1 F at 1.96 Å
Mn ×1; neighbours 6 O at 1.85–2.42 Å
Mn ×1; neighbours 5 O at 1.83–1.95 Å, 1 F at 1.97 Å, 1 Mn at 2.73 Å
Mn ×1; neighbours 5 O at 1.80–2.12 Å, 1 F at 1.99 Å
O ×1; neighbours 3 Mn at 1.92–2.45 Å, 1 Mg at 2.06 Å
O ×1; neighbours 3 Mn at 1.91–1.93 Å
O ×1; neighbours 3 Mn at 1.83–2.35 Å
O ×1; neighbours 3 Mn at 1.86–2.22 Å
O ×1; neighbours 3 Mn at 1.85–2.53 Å, 1 Mg at 1.95 Å
O ×1; neighbours 3 Mn at 1.98–2.12 Å, 1 Mg at 1.99 Å
O ×1; neighbours 3 Mn at 1.88–1.95 Å
O ×1; neighbours 3 Mn at 1.86–1.89 Å
O ×1; neighbours 3 Mn at 1.80–2.42 Å
O ×1; neighbours 3 Mn at 1.89–2.11 Å, 1 Mg at 1.96 Å
O ×1; neighbours 3 Mn at 1.80–2.00 Å
O ×1; neighbours 3 Mn at 1.87–2.00 Å
O ×1; neighbours 3 Mn at 1.80–1.89 Å
F ×1; neighbours 1 Mg at 2.00 Å, 3 Mn at 2.03–2.18 Å
F ×1; neighbours 1 Mg at 1.99 Å, 3 Mn at 1.99–2.44 Å
F ×1; neighbours 3 Mn at 1.96–2.16 Å
Volume 253.2 Å³ per formula unit, formation energy -2.057 eV/atom

### AgH24C9N6S3ClO4
Space group P-1 (No. 2), 96 atoms in the conventional cell
Cell: a = 9.739 Å, b = 9.966 Å, c = 10.416 Å, α = 87.73 °, β = 70.49 °, γ = 84.02 °
Ag ×2; neighbours 4 S at 2.54–2.64 Å
H ×2; neighbours 1 N at 1.01 Å
H ×2; neighbours 1 N at 1.01 Å
H ×2; neighbours 1 N at 1.01 Å
H ×2; neighbours 1 N at 1.01 Å
H ×2; neighbours 1 N at 1.02 Å
H ×2; neighbours 1 N at 1.01 Å
H ×2; neighbours 1 C at 1.09 Å
H ×2; neighbours 1 C at 1.09 Å
H ×2; neighbours 1 C at 1.09 Å
H ×2; neighbours 1 C at 1.09 Å
H ×2; neighbours 1 C at 1.08 Å
H ×2; neighbours 1 C at 1.09 Å
H ×2; neighbours 1 C at 1.09 Å
H ×2; neighbours 1 C at 1.09 Å
H ×2; neighbours 1 C at 1.09 Å
H ×2; neighbours 1 C at 1.09 Å
H ×2; neighbours 1 C at 1.09 Å
H ×2; neighbours 1 C at 1.09 Å
H ×2; neighbours 1 C at 1.09 Å
H ×2; neighbours 1 C at 1.09 Å
H ×2; neighbours 1 C at 1.09 Å
H ×2; neighbours 1 C at 1.09 Å
H ×2; neighbours 1 C at 1.09 Å
H ×2; neighbours 1 C at 1.09 Å
C ×2; neighbours 2 N at 1.33 Å, 1 S at 1.73 Å
C ×2; neighbours 3 H at 1.09 Å, 1 N at 1.45 Å
C ×2; neighbours 3 H at 1.08 Å, 1 N at 1.45 Å
C ×2; neighbours 2 N at 1.33 Å, 1 S at 1.73 Å
C ×2; neighbours 3 H at 1.09 Å, 1 N at 1.45 Å
C ×2; neighbours 3 H at 1.09 Å, 1 N at 1.45 Å
C ×2; neighbours 2 N at 1.34 Å, 1 S at 1.71 Å
C ×2; neighbours 3 H at 1.09 Å, 1 N at 1.45 Å
C ×2; neighbours 3 H at 1.09 Å, 1 N at 1.45 Å
S ×2; neighbours 1 C at 1.73 Å, 2 Ag at 2.63 Å
S ×2; neighbours 1 C at 1.73 Å, 1 Ag at 2.55 Å
S ×2; neighbours 1 C at 1.71 Å, 1 Ag at 2.54 Å
N ×2; neighbours 1 H at 1.01 Å, 2 C at 1.33–1.45 Å
N ×2; neighbours 1 H at 1.01 Å, 2 C at 1.33–1.45 Å
N ×2; neighbours 1 H at 1.01 Å, 2 C at 1.33–1.45 Å
N ×2; neighbours 1 H at 1.02 Å, 2 C at 1.33–1.45 Å
N ×2; neighbours 1 H at 1.01 Å, 2 C at 1.34–1.45 Å
N ×2; neighbours 1 H at 1.01 Å, 2 C at 1.34–1.45 Å
Cl ×2; neighbours 4 O at 1.44–1.46 Å
O ×2; neighbours 1 Cl at 1.46 Å
O ×2; neighbours 1 Cl at 1.44 Å
O ×2; neighbours 1 Cl at 1.44 Å
O ×2; neighbours 1 Cl at 1.44 Å
Volume 473.9 Å³ per formula unit, formation energy -0.160 eV/atom

### ZnH8TeN4
Space group Pc (No. 7), 56 atoms in the conventional cell
Cell: a = 8.147 Å, b = 6.874 Å, c = 13.151 Å, β = 126.24 °
Zn ×2; neighbours 2 N at 2.09 Å, 2 Te at 2.58 Å
Zn ×2; neighbours 2 N at 2.07–2.10 Å, 2 Te at 2.58 Å
Te ×2; neighbours 2 Zn at 2.58 Å
Te ×2; neighbours 2 Zn at 2.58 Å
H ×2; neighbours 1 N at 1.02 Å
H ×2; neighbours 1 N at 1.02 Å
H ×2; neighbours 1 N at 1.02 Å
H ×2; neighbours 1 N at 1.02 Å
H ×2; neighbours 1 N at 1.02 Å
H ×2; neighbours 1 N at 1.02 Å
H ×2; neighbours 1 N at 1.03 Å
H ×2; neighbours 1 N at 1.02 Å
H ×2; neighbours 1 N at 1.02 Å
H ×2; neighbours 1 N at 1.02 Å
H ×2; neighbours 1 N at 1.02 Å
H ×2; neighbours 1 N at 1.02 Å
H ×2; neighbours 1 N at 1.02 Å
H ×2; neighbours 1 N at 1.02 Å
H ×2; neighbours 1 N at 1.02 Å
H ×2; neighbours 1 N at 1.02 Å
N ×2; neighbours 2 H at 1.02 Å, 1 N at 1.44 Å, 1 Zn at 2.07 Å
N ×2; neighbours 2 H at 1.02 Å, 1 N at 1.44 Å
N ×2; neighbours 2 H at 1.02 Å, 1 N at 1.45 Å
N ×2; neighbours 2 H at 1.02 Å, 1 N at 1.44 Å, 1 Zn at 2.10 Å
N ×2; neighbours 2 H at 1.02 Å, 1 N at 1.45 Å, 1 Zn at 2.09 Å
N ×2; neighbours 2 H at 1.02 Å, 1 N at 1.44 Å, 1 Zn at 2.09 Å
N ×2; neighbours 2 H at 1.02 Å, 1 N at 1.44 Å
N ×2; neighbours 2 H at 1.02 Å, 1 N at 1.44 Å
Volume 148.5 Å³ per formula unit, formation energy -0.136 eV/atom

### NdCu2In
Space group Fm-3m (No. 225), 16 atoms in the conventional cell
Cell: a = 6.689 Å
Nd ×4; neighbours 8 Cu at 2.90 Å, 6 In at 3.34 Å, 12 Nd at 4.73 Å
In ×4; neighbours 8 Cu at 2.90 Å, 6 Nd at 3.34 Å
Cu ×8; neighbours 4 In at 2.90 Å, 4 Nd at 2.90 Å
Volume 74.8 Å³ per formula unit, formation energy -0.392 eV/atom
Same arrangement of atoms: MgCeZn2, CeAu2Zn, PmAgZn2